# Crystal structure (calculated, machine-learned potential, ±0.04 eV/atom)

Li2UMo2O10
Space group P-1 (No. 2), 15 atoms in the conventional cell
Cell: a = 5.322 Å, b = 5.775 Å, c = 8.244 Å, α = 107.70 °, β = 101.02 °, γ = 104.33 °
Li ×2 at 0.4751 0.2136 0.4265; neighbours 5 O at 1.98–2.20 Å
U ×1 at 0.0000 0.0000 0.0000; neighbours 6 O at 1.80–2.27 Å
Mo ×2 at 0.9161 0.6523 0.3032; neighbours 4 O at 1.74–1.79 Å
O ×2 at 0.7796 0.1264 0.5454; neighbours 1 Mo at 1.75 Å, 2 Li at 1.98–2.20 Å
O ×2 at 0.7842 0.7892 0.1521; neighbours 1 Mo at 1.79 Å, 1 U at 2.27 Å
O ×2 at 0.6868 0.9462 0.8410; neighbours 1 U at 1.80 Å, 1 Li at 2.02 Å
O ×2 at 0.9800 0.3732 0.1784; neighbours 1 Mo at 1.78 Å, 1 U at 2.25 Å
O ×2 at 0.3091 0.4344 0.5809; neighbours 1 Mo at 1.74 Å, 2 Li at 2.01–2.10 Å
Volume 223.9 Å³ per formula unit, formation energy -2.449 eV/atom